## Relaxed crystal structures (calculated, ±5 kJ/mol per atom)

### Ho2WO6
Space group P2/c (No. 13), 36 atoms in the conventional cell
Cell: a = 7.574 Å, b = 5.311 Å, c = 11.306 Å, β = 104.59 °
Ho ×2; neighbours 8 O at 2.24–2.52 Å
Ho ×4; neighbours 8 O at 2.23–3.14 Å
Ho ×2; neighbours 8 O at 2.32–2.41 Å
W ×4; neighbours 6 O at 1.83–2.08 Å
O ×4; neighbours 1 W at 2.04 Å, 3 Ho at 2.24–2.37 Å
O ×4; neighbours 1 W at 1.87 Å, 3 Ho at 2.24–3.14 Å
O ×4; neighbours 1 W at 2.08 Å, 3 Ho at 2.23–2.40 Å
O ×4; neighbours 1 W at 1.94 Å, 3 Ho at 2.32–2.52 Å
O ×4; neighbours 1 W at 1.85 Å, 2 Ho at 2.27–2.41 Å
O ×4; neighbours 1 W at 1.83 Å, 2 Ho at 2.31 Å
Volume 110.0 Å³ per formula unit, formation energy -2874 kJ/mol

---

### Lu4CuGe8
Space group Pmm2 (No. 25), 13 atoms in the conventional cell
Cell: a = 3.859 Å, b = 3.964 Å, c = 16.073 Å
Lu ×1; neighbours 10 Ge at 2.90–3.21 Å, 1 Cu at 3.70 Å, 6 Lu at 3.80–3.96 Å
Lu ×1; neighbours 10 Ge at 2.85–3.03 Å, 6 Lu at 3.86–3.96 Å
Lu ×1; neighbours 10 Ge at 2.98–3.36 Å, 4 Cu at 3.01 Å, 6 Lu at 3.86–3.96 Å
Lu ×1; neighbours 10 Ge at 2.87–3.12 Å, 6 Lu at 3.80–3.96 Å
Cu ×1; neighbours 5 Ge at 2.30–2.45 Å, 5 Lu at 3.01–3.70 Å
Ge ×1; neighbours 2 Cu at 2.45 Å, 4 Ge at 2.77 Å, 4 Lu at 3.00–3.26 Å
Ge ×1; neighbours 4 Ge at 2.77 Å, 4 Lu at 2.97–3.01 Å
Ge ×1; neighbours 2 Cu at 2.42 Å, 4 Ge at 2.77 Å, 4 Lu at 2.96–3.30 Å
Ge ×1; neighbours 4 Ge at 2.77 Å, 4 Lu at 2.96–3.01 Å
Ge ×1; neighbours 1 Cu at 2.30 Å, 2 Ge at 2.51 Å, 6 Lu at 2.98–3.03 Å
Ge ×1; neighbours 2 Ge at 2.54 Å, 6 Lu at 2.87–3.21 Å
Ge ×1; neighbours 2 Ge at 2.54 Å, 6 Lu at 2.90–3.12 Å
Ge ×1; neighbours 2 Ge at 2.51 Å, 6 Lu at 2.85–3.36 Å
Volume 245.9 Å³ per formula unit, formation energy -738 kJ/mol